# LiSr4Mn2Ga2O10 polymorphs (calculated, machine-learned potential, ±12 kJ/mol)

a) P1, 253.6 Å³ per formula unit, relative energy 0.0 kJ/mol; a = 5.621 Å, b = 5.622 Å, c = 8.941 Å, α = 108.1 °, β = 108.0 °, γ = 90.7 °
   Sr: 8 to 9 O at 2.46–3.37 Å
   Li: 4 O at 2.02–2.24 Å
   Mn: 5 to 6 O at 1.89–2.65 Å
   Ga: 4 O at 1.81–1.94 Å
   O: 0 to 2 Mn at 1.89–2.65 Å, 2 to 4 Sr at 2.46–3.37 Å, 0 to 2 Ga at 1.81–1.94 Å, 0 to 1 Li at 2.02–2.24 Å

b) C2/m, 253.5 Å³ per formula unit, relative energy 1.3 kJ/mol; a = 7.909 Å, b = 8.020 Å, c = 8.913 Å, β = 116.3 °
   Sr: 8 O at 2.47–3.22 Å
   Li: 4 O at 2.02–2.29 Å
   Mn: 6 O at 1.90–2.66 Å
   Ga: 4 O at 1.81–1.91 Å
   O: 0 to 2 Mn at 1.90–2.66 Å, 2 to 4 Sr at 2.47–3.22 Å, 0 to 2 Ga at 1.81–1.91 Å, 0 to 1 Li at 2.02–2.29 Å

c) Cm, 259.0 Å³ per formula unit, relative energy 124.2 kJ/mol; a = 7.836 Å, b = 8.460 Å, c = 8.728 Å, β = 116.4 °
   Sr: 8 to 9 O at 2.47–3.33 Å
   Li: 4 O at 1.80–2.26 Å
   Mn: 6 O at 1.89–2.62 Å
   Ga: 4 O at 1.77–1.93 Å
   O: 0 to 1 Li at 1.80–2.26 Å, 0 to 2 Mn at 1.89–2.62 Å, 2 to 4 Sr at 2.47–3.33 Å, 0 to 2 Ga at 1.77–1.93 Å

d) P1, 254.9 Å³ per formula unit, relative energy 114.1 kJ/mol; a = 5.545 Å, b = 5.653 Å, c = 9.023 Å, α = 71.8 °, β = 72.5 °, γ = 89.9 °
   Sr: 9 O at 2.49–3.34 Å
   Li: 4 O at 1.95–2.24 Å
   Mn: 6 O at 1.88–2.68 Å
   Ga: 4 O at 1.80–1.97 Å
   O: 0 to 2 Mn at 1.88–2.68 Å, 2 to 4 Sr at 2.49–3.34 Å, 0 to 2 Ga at 1.80–1.97 Å, 0 to 1 Li at 1.95–2.24 Å

e) P1, 261.3 Å³ per formula unit, relative energy 194.5 kJ/mol; a = 5.537 Å, b = 5.776 Å, c = 9.014 Å, α = 107.4 °, β = 107.3 °, γ = 90.0 °
   Sr: 7 to 9 O at 2.39–3.35 Å
   Li: 3 O at 1.75–1.93 Å
   Mn: 5 to 6 O at 1.94–2.43 Å
   Ga: 4 O at 1.80–1.92 Å
   O: 0 to 1 Li at 1.75–1.93 Å, 0 to 2 Mn at 1.94–2.43 Å, 2 to 4 Sr at 2.39–3.35 Å, 0 to 2 Ga at 1.80–1.92 Å

f) P-1, 264.0 Å³ per formula unit, relative energy 184.6 kJ/mol; a = 5.451 Å, b = 5.693 Å, c = 9.319 Å, α = 107.0 °, β = 106.1 °, γ = 91.3 °
   Sr: 8 O at 2.35–3.36 Å
   Li: 4 O at 1.90–1.96 Å
   Mn: 4 to 6 O at 1.87–2.49 Å
   Ga: 4 O at 1.81–1.93 Å
   O: 0 to 2 Mn at 1.87–2.49 Å, 0 to 1 Li at 1.90–1.96 Å, 2 to 4 Sr at 2.35–3.36 Å, 0 to 2 Ga at 1.81–1.93 Å